Crystal structures (computed, machine-learned potential, ±0.05 eV/atom)

### CePt4Cu
Space group P-6m2 (No. 187), 6 atoms in the conventional cell
Cell: a = 5.326 Å, c = 4.282 Å
Ce ×1 at 0.0000 0.0000 0.5000; neighbours 3 Cu at 3.07 Å, 15 Pt at 3.07–3.42 Å, 2 Ce at 4.28 Å
Cu ×1 at 0.3333 0.6667 0.5000; neighbours 9 Pt at 2.62–3.07 Å, 3 Ce at 3.07 Å
Pt ×1 at 0.6667 0.3333 0.5000; neighbours 6 Pt at 2.65 Å, 3 Cu at 3.07 Å, 3 Ce at 3.07 Å
Pt ×3 at 0.0045 0.5022 0.0000; neighbours 2 Cu at 2.62 Å, 6 Pt at 2.63–2.70 Å, 4 Ce at 3.42 Å
Volume 105.2 Å³ per formula unit, formation energy -0.673 eV/atom
Same arrangement of atoms: TmNi4Al, YFeNi4, HoCo4Ni

---

### Rb2CeCu3Te5
Space group C2/m (No. 12), 44 atoms in the conventional cell
Cell: a = 18.508 Å, b = 6.194 Å, c = 12.461 Å, β = 112.64 °
Rb ×4 at 0.4926 0.5000 0.8147; neighbours 8 Te at 3.64–3.79 Å, 4 Cu at 4.18–4.24 Å, 3 Rb at 4.52–4.55 Å, 2 Ce at 4.54 Å
Rb ×4 at 0.1744 0.5000 0.8213; neighbours 8 Te at 3.65–3.90 Å, 4 Cu at 3.99–4.37 Å, 4 Rb at 4.55–5.26 Å, 2 Ce at 4.56 Å
Ce ×4 at 0.2009 0.5000 0.3150; neighbours 7 Te at 3.15–3.33 Å, 4 Cu at 3.30 Å, 4 Rb at 4.54–4.56 Å
Cu ×8 at 0.1439 0.7324 0.5079; neighbours 4 Te at 2.59–2.86 Å, 2 Cu at 2.63–2.88 Å, 2 Ce at 3.30 Å, 2 Rb at 3.99–4.18 Å
Cu ×4 at 0.0000 0.7606 0.5000; neighbours 4 Cu at 2.63–3.23 Å, 4 Te at 2.69–2.72 Å, 4 Rb at 4.24–4.37 Å
Te ×8 at 0.3630 0.7769 0.9309; neighbours 1 Te at 2.76 Å, 1 Ce at 3.15 Å, 4 Rb at 3.65–3.69 Å
Te ×4 at 0.2197 0.0000 0.3957; neighbours 4 Cu at 2.75–2.86 Å, 3 Ce at 3.23–3.33 Å, 2 Rb at 3.79–3.90 Å
Te ×4 at 0.1174 0.0000 0.6491; neighbours 4 Cu at 2.60–2.69 Å, 1 Ce at 3.22 Å, 3 Rb at 3.64–3.68 Å
Te ×4 at 0.4623 0.0000 0.6467; neighbours 4 Cu at 2.59–2.72 Å, 1 Ce at 3.24 Å, 3 Rb at 3.66–3.68 Å
Volume 329.6 Å³ per formula unit, formation energy -0.882 eV/atom

---

### CuCe3SnS7
Space group P6_3 (No. 173), 24 atoms in the conventional cell
Cell: a = 10.189 Å, c = 5.947 Å
Ce ×6 at 0.3564 0.1324 0.2551; neighbours 8 S at 2.82–3.23 Å
Cu ×2 at 0.0000 0.0000 0.2208; neighbours 3 S at 2.27 Å
Sn ×2 at 0.6667 0.3333 0.8319; neighbours 4 S at 2.34–2.39 Å
S ×2 at 0.6667 0.3333 0.4389; neighbours 1 Sn at 2.34 Å, 3 Ce at 2.98 Å
S ×6 at 0.1584 0.2544 0.2346; neighbours 1 Cu at 2.27 Å, 4 Ce at 2.82–3.23 Å
S ×6 at 0.9104 0.4855 0.9991; neighbours 1 Sn at 2.39 Å, 3 Ce at 2.91–3.05 Å
Volume 267.3 Å³ per formula unit, formation energy -1.770 eV/atom
Same arrangement of atoms: CuPr3GeS7, CuSm3SnSe7, CuDy3SiS7, CuNd3SiS7